Relaxed crystal structures (computed, ±0.05 eV/atom)

### Pr4C2Cl5
Space group Immm (No. 71), 22 atoms in the conventional cell
Cell: a = 3.815 Å, b = 7.732 Å, c = 16.956 Å
Pr ×4 at 0.5000 0.0000 0.3252; neighbours 1 C at 2.25 Å, 6 Cl at 2.88–3.17 Å
Pr ×4 at 0.5000 0.7129 0.0000; neighbours 4 C at 2.62 Å, 4 Cl at 2.90–2.93 Å
C ×4 at 0.5000 0.0000 0.4579; neighbours 1 C at 1.43 Å, 5 Pr at 2.25–2.62 Å
Cl ×8 at 0.5000 0.2215 0.1681; neighbours 4 Pr at 2.88–3.17 Å
Cl ×2 at 0.0000 0.0000 0.0000; neighbours 4 Pr at 2.93 Å
Volume 250.1 Å³ per formula unit, formation energy -1.884 eV/atom

---

### Ba4Cu6PrYO14
Space group Cmmm (No. 65), 52 atoms in the conventional cell
Cell: a = 7.643 Å, b = 23.284 Å, c = 3.880 Å
Ba ×4 at 0.5000 0.1593 0.0000; neighbours 10 O at 2.74–2.98 Å
Ba ×4 at 0.0000 0.1586 0.0000; neighbours 10 O at 2.74–3.00 Å
Pr ×2 at 0.0000 0.5000 0.0000; neighbours 8 O at 2.43–2.45 Å
Y ×2 at 0.0000 0.0000 0.0000; neighbours 8 O at 2.37–2.40 Å
Cu ×8 at 0.7522 0.0738 0.5000; neighbours 5 O at 1.92–2.26 Å
Cu ×4 at 0.7500 0.2500 0.5000; neighbours 4 O at 1.85–1.94 Å
O ×8 at 0.7503 0.1707 0.5000; neighbours 2 Cu at 1.85–2.26 Å, 4 Ba at 2.74 Å
O ×8 at 0.7550 0.0623 0.0000; neighbours 2 Cu at 1.96 Å, 1 Y at 2.37 Å, 1 Pr at 2.43 Å, 2 Ba at 2.92–2.98 Å
O ×4 at 0.7500 0.2500 0.0000; neighbours 2 Cu at 1.94 Å, 4 Ba at 2.85 Å
O ×4 at 0.0000 0.0605 0.5000; neighbours 2 Cu at 1.92 Å, 2 Y at 2.40 Å, 2 Ba at 3.00 Å
O ×4 at 0.5000 0.0640 0.5000; neighbours 2 Cu at 1.94 Å, 2 Pr at 2.45 Å, 2 Ba at 2.95 Å
Volume 345.2 Å³ per formula unit, formation energy -2.094 eV/atom

---

### Ni22InB6
Space group F-43m (No. 216), 116 atoms in the conventional cell
Cell: a = 10.442 Å
In ×4 at 0.5000 0.5000 0.5000; neighbours 16 Ni at 2.50–2.89 Å
Ni ×48 at 0.9189 0.9189 0.2485; neighbours 2 B at 2.07 Å, 11 Ni at 2.39–2.86 Å, 1 In at 2.89 Å
Ni ×4 at 0.7500 0.2500 0.7500; neighbours 12 Ni at 2.49 Å
Ni ×16 at 0.8706 0.1294 0.1294; neighbours 3 B at 2.10 Å, 10 Ni at 2.34–2.58 Å
Ni ×16 at 0.6383 0.3617 0.3617; neighbours 3 B at 2.05 Å, 9 Ni at 2.43–2.65 Å, 1 In at 2.50 Å
Ni ×4 at 0.0000 0.0000 0.0000; neighbours 16 Ni at 2.34–2.86 Å
B ×24 at 0.5222 0.2500 0.2500; neighbours 8 Ni at 2.05–2.10 Å
Volume 284.6 Å³ per formula unit, formation energy -0.229 eV/atom

---

### MgH20C4N10O12
Space group P2_1/c (No. 14), 94 atoms in the conventional cell
Cell: a = 6.341 Å, b = 17.585 Å, c = 9.762 Å, β = 129.93 °
Mg ×2 at 0.0000 0.0000 0.5000; neighbours 6 O at 2.05–2.11 Å
H ×4 at 0.7787 0.0756 0.1977; neighbours 1 O at 0.98 Å
H ×4 at 0.8250 0.9922 0.1710; neighbours 1 O at 0.97 Å
H ×4 at 0.7526 0.2337 0.5578; neighbours 1 N at 1.01 Å
H ×4 at 0.9958 0.1679 0.5958; neighbours 1 N at 1.01 Å
H ×4 at 0.2144 0.1034 0.3147; neighbours 1 N at 1.01 Å
H ×4 at 0.3031 0.1951 0.3914; neighbours 1 N at 1.01 Å
H ×4 at 0.8885 0.0679 0.8851; neighbours 1 N at 1.01 Å
H ×4 at 0.6209 0.0012 0.7734; neighbours 1 N at 1.01 Å
H ×4 at 0.4478 0.2213 0.6846; neighbours 1 N at 1.01 Å
H ×4 at 0.7859 0.1932 0.8379; neighbours 1 N at 1.01 Å
C ×4 at 0.6099 0.1288 0.4418; neighbours 1 O at 1.26 Å, 2 N at 1.33–1.35 Å
C ×4 at 0.4993 0.1093 0.7347; neighbours 1 O at 1.26 Å, 2 N at 1.34 Å
N ×4 at 0.8018 0.1816 0.5429; neighbours 2 H at 1.01 Å, 1 C at 1.33 Å
N ×4 at 0.3441 0.1476 0.3535; neighbours 2 H at 1.01 Å, 1 C at 1.35 Å
N ×4 at 0.6894 0.0546 0.8200; neighbours 2 H at 1.01 Å, 1 C at 1.34 Å
N ×4 at 0.5853 0.1820 0.7735; neighbours 2 H at 1.01 Å, 1 C at 1.35 Å
N ×4 at 0.3555 0.1555 0.0204; neighbours 3 O at 1.25 Å
O ×4 at 0.9065 0.0329 0.2582; neighbours 2 H at 0.97 Å, 1 Mg at 2.11 Å
O ×4 at 0.6692 0.0634 0.4238; neighbours 1 C at 1.26 Å, 1 Mg at 2.05 Å
O ×4 at 0.2458 0.0945 0.6266; neighbours 1 C at 1.26 Å, 1 Mg at 2.06 Å
O ×4 at 0.6084 0.1667 0.1131; neighbours 1 N at 1.25 Å
O ×4 at 0.1955 0.2111 0.9636; neighbours 1 N at 1.25 Å
O ×4 at 0.2646 0.0892 0.9871; neighbours 1 N at 1.25 Å
Volume 417.4 Å³ per formula unit, formation energy -0.698 eV/atom